## Crystal structures (computed, ±5 kJ/mol per atom)

Na4MgNi5O10
Space group P-1 (No. 2), 20 atoms in the conventional cell
Cell: a = 5.118 Å, b = 6.017 Å, c = 6.849 Å, α = 104.56 °, β = 98.85 °, γ = 106.13 °
Na ×2 at 0.7911 0.5934 0.5886
Na ×2 at 0.6044 0.2034 0.2079
Mg ×1 at 0.0000 0.0000 0.0000
Ni ×2 at 0.7963 0.0985 0.6044
Ni ×2 at 0.3996 0.2969 0.8060
Ni ×1 at 0.0000 0.5000 0.0000
O ×2 at 0.9229 0.0268 0.3042
O ×2 at 0.7222 0.6347 0.9174
O ×2 at 0.9301 0.5834 0.2715
O ×2 at 0.7311 0.1823 0.9077
O ×2 at 0.4948 0.2093 0.5192
Volume 190.4 Å³ per formula unit, formation energy -2972 kJ/mol

Ce2S3O18
Space group Cc (No. 9), 92 atoms in the conventional cell
Cell: a = 17.555 Å, b = 6.890 Å, c = 12.268 Å, β = 109.58 °
Ce ×4 at 0.6018 0.4886 0.5942
Ce ×4 at 0.9101 0.0326 0.4214
S ×4 at 0.7098 0.0251 0.1427
S ×4 at 0.7956 0.4694 0.8664
S ×4 at 0.9585 0.8831 0.7123
O ×4 at 0.7586 0.9599 0.5436
O ×4 at 0.7453 0.5784 0.4645
O ×4 at 0.6754 0.1653 0.6296
O ×4 at 0.8476 0.3737 0.4189
O ×4 at 0.7705 0.9348 0.7518
O ×4 at 0.7305 0.4845 0.2622
O ×4 at 0.6535 0.8195 0.5966
O ×4 at 0.8322 0.7158 0.3677
O ×4 at 0.9460 0.7395 0.7935
O ×4 at 0.9167 0.1692 0.0913
O ×4 at 0.9276 0.0678 0.7419
O ×4 at 0.5471 0.6025 0.2322
O ×4 at 0.6079 0.9744 0.8477
O ×4 at 0.5568 0.1089 0.2711
O ×4 at 0.7981 0.8815 0.0361
O ×4 at 0.6897 0.5530 0.9565
O ×4 at 0.9927 0.1688 0.5446
O ×4 at 0.5281 0.3616 0.4633
Volume 349.5 Å³ per formula unit, formation energy -3488 kJ/mol

Li9Mn5O12
Space group Cc (No. 9), 104 atoms in the conventional cell
Cell: a = 7.841 Å, b = 9.647 Å, c = 12.619 Å, β = 108.02 °
Li ×4 at 0.7419 0.6651 0.9611
Li ×4 at 0.5407 0.7081 0.5650
Li ×4 at 0.6485 0.0559 0.7603
Li ×4 at 0.3936 0.7114 0.7652
Li ×4 at 0.4693 0.8726 0.6658
Li ×4 at 0.2872 0.9427 0.0730
Li ×4 at 0.9667 0.0218 0.9175
Li ×4 at 0.7173 0.2513 0.9165
Li ×4 at 0.6968 0.8321 0.8746
Mn ×4 at 0.7989 0.9989 0.5841
Mn ×4 at 0.4679 0.9959 0.4164
Mn ×4 at 0.6370 0.5031 0.2500
Mn ×4 at 0.5593 0.2509 0.5829
Mn ×4 at 0.8762 0.7503 0.7505
O ×4 at 0.6345 0.7378 0.7390
O ×4 at 0.8875 0.9973 0.7453
O ×4 at 0.3865 0.9976 0.2547
O ×4 at 0.5490 0.0056 0.5780
O ×4 at 0.3018 0.7369 0.5940
O ×4 at 0.7137 0.0142 0.9236
O ×4 at 0.4967 0.7453 0.9260
O ×4 at 0.7229 0.5168 0.4102
O ×4 at 0.5483 0.5028 0.0888
O ×4 at 0.6221 0.2534 0.7458
O ×4 at 0.9395 0.7372 0.9076
O ×4 at 0.8135 0.7543 0.5876
Volume 226.9 Å³ per formula unit, formation energy -5342 kJ/mol

Li5Nb2V3O10
Space group P-1 (No. 2), 20 atoms in the conventional cell
Cell: a = 5.124 Å, b = 5.159 Å, c = 7.742 Å, α = 71.90 °, β = 71.33 °, γ = 79.41 °
Li ×1 at 0.5000 0.0000 0.5000
Li ×2 at 0.2293 0.4811 0.5943
Li ×2 at 0.4011 0.4878 0.2133
Nb ×2 at 0.0933 0.9942 0.3206
V ×1 at 0.0000 0.5000 0.0000
V ×2 at 0.6925 0.0025 0.0954
O ×2 at 0.0456 0.7606 0.1464
O ×2 at 0.3417 0.2489 0.0579
O ×2 at 0.1590 0.2559 0.4512
O ×2 at 0.2332 0.7592 0.7525
O ×2 at 0.4356 0.7665 0.3434
Volume 183.5 Å³ per formula unit, formation energy -4778 kJ/mol

BaCuTeF
Space group P4/nmm (No. 129), 8 atoms in the conventional cell, origin choice 2
Cell: a = 4.392 Å, c = 9.339 Å
Ba ×2 at 0.2500 0.2500 0.6571
Cu ×2 at 0.2500 0.7500 0.0000
Te ×2 at 0.7500 0.7500 0.8363
F ×2 at 0.7500 0.2500 0.5000
Volume 90.1 Å³ per formula unit, formation energy -850 kJ/mol
Same arrangement of atoms: PrFeAsO, PrOsPO, SmFeAsO, CuNpPO

Sr3WO6
Space group R-3 (No. 148), 60 atoms in the conventional cell
Cell: a = 9.781 Å, c = 11.420 Å
Sr ×18 at 0.9595 0.2291 0.2941
W ×3 at 0.0000 0.0000 0.5000
W ×3 at 0.6667 0.3333 0.3333
O ×18 at 0.8433 0.3588 0.4265
O ×18 at 0.9742 0.1453 0.5989
Volume 157.7 Å³ per formula unit, formation energy -2880 kJ/mol
Same arrangement of atoms: Mn3WO6, Ho3ScO6, Gd3InO6, Ca3WO6

Ba2CaB2O6
Space group C2/m (No. 12), 22 atoms in the conventional cell
Cell: a = 9.629 Å, b = 5.416 Å, c = 6.610 Å, β = 119.59 °
Ba ×4 at 0.7892 0.0000 0.8155
Ca ×2 at 0.0000 0.0000 0.5000
B ×4 at 0.9384 0.5000 0.7459
O ×4 at 0.7774 0.5000 0.6743
O ×8 at 0.9804 0.7204 0.2243
Volume 149.9 Å³ per formula unit, formation energy -3410 kJ/mol

Mg16Al12N
Space group Cm (No. 8), 58 atoms in the conventional cell
Cell: a = 10.709 Å, b = 14.421 Å, c = 9.120 Å, β = 125.60 °
Mg ×2 at 0.5977 0.0000 0.2992
Mg ×2 at 0.9945 0.0000 0.9907
Mg ×2 at 0.3208 0.0000 0.3374
Mg ×2 at 0.0388 0.0000 0.6621
Mg ×4 at 0.5309 0.8628 0.0063
Mg ×4 at 0.4281 0.8589 0.6044
Mg ×4 at 0.8369 0.8395 0.4088
Mg ×4 at 0.8154 0.8265 0.9996
Mg ×4 at 0.6943 0.3011 0.6855
Mg ×4 at 0.5094 0.8007 0.3244
Al ×2 at 0.7900 0.0000 0.1710
Al ×2 at 0.6470 0.0000 0.8167
Al ×4 at 0.5673 0.4074 0.3596
Al ×4 at 0.2745 0.9065 0.0124
Al ×4 at 0.7469 0.9035 0.6446
Al ×4 at 0.6712 0.3172 0.1901
Al ×4 at 0.5051 0.3068 0.8208
N ×2 at 0.4515 0.0000 0.6101
Volume 572.6 Å³ per formula unit, formation energy -70 kJ/mol

### LiBa2CoCu2SmO7
Space group Pmm2 (No. 25), 14 atoms in the conventional cell
Cell: a = 3.798 Å, b = 3.937 Å, c = 14.315 Å
Ba ×1 at 0.0000 0.0000 0.0828; neighbours 6 O at 2.66–2.74 Å
Ba ×1 at 0.0000 0.0000 0.8039; neighbours 10 O at 2.75–3.06 Å
Li ×1 at 0.0000 0.0000 0.3697; neighbours 4 O at 2.08–2.14 Å
Sm ×1 at 0.0000 0.0000 0.5506; neighbours 8 O at 2.33–2.64 Å
Co ×1 at 0.5000 0.5000 0.9508; neighbours 4 O at 1.83–1.97 Å
Cu ×1 at 0.5000 0.5000 0.4240; neighbours 4 O at 1.90–1.97 Å
Cu ×1 at 0.5000 0.5000 0.6627; neighbours 5 O at 1.93–2.29 Å
O ×1 at 0.0000 0.5000 0.4282; neighbours 2 Cu at 1.90 Å, 2 Li at 2.14 Å, 2 Sm at 2.64 Å
O ×1 at 0.0000 0.5000 0.6404; neighbours 2 Cu at 1.93 Å, 2 Sm at 2.35 Å, 2 Ba at 3.06 Å
O ×1 at 0.5000 0.5000 0.0819; neighbours 1 Co at 1.88 Å, 4 Ba at 2.74 Å
O ×1 at 0.5000 0.5000 0.8229; neighbours 1 Co at 1.83 Å, 1 Cu at 2.29 Å, 4 Ba at 2.75 Å
O ×1 at 0.5000 0.0000 0.4298; neighbours 2 Cu at 1.97 Å, 2 Li at 2.08 Å, 2 Sm at 2.57 Å
O ×1 at 0.5000 0.0000 0.6444; neighbours 2 Cu at 1.99 Å, 2 Sm at 2.33 Å, 2 Ba at 2.97 Å
O ×1 at 0.5000 0.0000 0.9522; neighbours 2 Co at 1.97 Å, 4 Ba at 2.66–2.85 Å
Volume 214.0 Å³ per formula unit, formation energy −2774 kJ/mol

### Eu3Ag
Space group Pm-3m (No. 221), 4 atoms in the conventional cell
Cell: a = 5.170 Å
Eu ×3 at 0.0000 0.5000 0.5000; neighbours 8 Eu at 3.66 Å, 4 Ag at 3.66 Å
Ag ×1 at 0.0000 0.0000 0.0000; neighbours 12 Eu at 3.66 Å
Volume 138.2 Å³ per formula unit, formation energy 10 kJ/mol
Same arrangement of atoms: MgZr3, Yb3Cu, Pd3Al, MoPt3

### MgNi2Zn
Space group Fm-3m (No. 225), 16 atoms in the conventional cell
Cell: a = 5.872 Å
Mg ×4 at 0.5000 0.5000 0.5000; neighbours 8 Ni at 2.54 Å, 6 Zn at 2.94 Å
Zn ×4 at 0.5000 0.5000 0.0000; neighbours 8 Ni at 2.54 Å, 6 Mg at 2.94 Å
Ni ×8 at 0.2500 0.7500 0.7500; neighbours 4 Zn at 2.54 Å, 4 Mg at 2.54 Å, 6 Ni at 2.94 Å
Volume 50.6 Å³ per formula unit, formation energy −82 kJ/mol
Same arrangement of atoms: Li2CoSb, TiFe2Ga, Er2OsAg, YbAg2Sn

### CrH15N6Cl2O
Space group P2_1/m (No. 11), 50 atoms in the conventional cell
Cell: a = 6.703 Å, b = 10.287 Å, c = 6.731 Å, β = 93.62 °
Cr ×2 at 0.1985 0.7500 0.1966; neighbours 6 N at 1.68–2.13 Å
H ×2 at 0.5690 0.7500 0.0617; neighbours 1 N at 1.02 Å
H ×2 at 0.9337 0.2500 0.4329; neighbours 1 N at 1.02 Å
H ×4 at 0.3050 0.5121 0.3199; neighbours 1 N at 1.02 Å
H ×4 at 0.4121 0.6702 0.9095; neighbours 1 N at 1.02 Å
H ×4 at 0.0874 0.3297 0.5878; neighbours 1 N at 1.02 Å
H ×4 at 0.2471 0.5090 0.0787; neighbours 1 N at 1.02 Å
H ×4 at 0.9297 0.4887 0.7647; neighbours 1 N at 1.02 Å
H ×4 at 0.5275 0.6700 0.4036; neighbours 1 N at 1.02 Å
H ×2 at 0.3959 0.7500 0.5598; neighbours 1 N at 1.01 Å
N ×4 at 0.2084 0.5475 0.2105; neighbours 3 H at 1.02 Å, 1 Cr at 2.09 Å
N ×2 at 0.0141 0.7500 0.0148; neighbours 1 O at 1.20 Å, 1 Cr at 1.68 Å
N ×2 at 0.4268 0.7500 0.9998; neighbours 3 H at 1.02 Å, 1 Cr at 2.09 Å
N ×2 at 0.9967 0.2500 0.5741; neighbours 3 H at 1.02 Å, 1 Cr at 2.09 Å
N ×2 at 0.4394 0.7500 0.4183; neighbours 3 H at 1.01 Å, 1 Cr at 2.13 Å
Cl ×4 at 0.2838 0.5032 0.7137
O ×2 at 0.8840 0.7500 0.8843; neighbours 1 N at 1.20 Å
Volume 231.6 Å³ per formula unit, formation energy −1308 kJ/mol